## Relaxed crystal structures (calculated, machine-learned potential, ±0.7 kcal/mol per atom)

NdV2O2
Space group P1 (No. 1), 20 atoms in the conventional cell
Cell: a = 6.100 Å, b = 6.910 Å, c = 7.991 Å, α = 68.38 °, β = 83.73 °, γ = 65.43 °
Nd ×1 at 0.1237 0.7541 0.3605
Nd ×1 at 0.5762 0.3783 0.8508
Nd ×1 at 0.8872 0.7794 0.7966
Nd ×1 at 0.2593 0.0011 0.9318
V ×1 at 0.1255 0.3792 0.2165
V ×1 at 0.5777 0.7769 0.5001
V ×1 at 0.7283 0.3248 0.2562
V ×1 at 0.7222 0.7072 0.2006
V ×1 at 0.1602 0.0659 0.5135
V ×1 at 0.5271 0.0753 0.2264
V ×1 at 0.4282 0.2199 0.5112
V ×1 at 0.9055 0.4168 0.5200
O ×1 at 0.2718 0.2921 0.0144
O ×1 at 0.7380 0.0069 0.4450
O ×1 at 0.6079 0.6202 0.0194
O ×1 at 0.5696 0.5206 0.4173
O ×1 at 0.9484 0.1273 0.7240
O ×1 at 0.0336 0.7136 0.0815
O ×1 at 0.5301 0.1116 0.7576
O ×1 at 0.2795 0.7288 0.6565
Volume 71.1 Å³ per formula unit, formation energy -209 kcal/mol

Nd2W3O12
Space group C2/c (No. 15), 68 atoms in the conventional cell
Cell: a = 7.734 Å, b = 11.530 Å, c = 11.485 Å, β = 109.46 °
Nd ×8 at 0.3341 0.8766 0.9057
W ×8 at 0.1443 0.1057 0.0491
W ×4 at 0.5000 0.8671 0.2500
O ×8 at 0.0592 0.9633 0.9230
O ×8 at 0.5534 0.7139 0.9397
O ×8 at 0.7780 0.8213 0.8058
O ×8 at 0.3741 0.7899 0.1102
O ×8 at 0.3621 0.0485 0.0401
O ×8 at 0.6653 0.9559 0.2206
Volume 241.4 Å³ per formula unit, formation energy -1092 kcal/mol

Nd2W2O9
Space group P2_1/c (No. 14), 52 atoms in the conventional cell
Cell: a = 7.607 Å, b = 9.794 Å, c = 9.197 Å, β = 107.48 °
Nd ×4 at 0.7828 0.4548 0.5724
Nd ×4 at 0.2710 0.5533 0.8457
W ×4 at 0.4305 0.2477 0.2628
W ×4 at 0.9252 0.7253 0.0354
O ×4 at 0.4528 0.5897 0.6576
O ×4 at 0.7634 0.6346 0.3580
O ×4 at 0.0904 0.7104 0.9277
O ×4 at 0.9455 0.3956 0.3923
O ×4 at 0.4886 0.6194 0.0943
O ×4 at 0.7290 0.6205 0.9227
O ×4 at 0.5997 0.2179 0.1608
O ×4 at 0.9925 0.4046 0.8230
O ×4 at 0.7594 0.6873 0.6392
Volume 163.4 Å³ per formula unit, formation energy -891 kcal/mol

Nd4W3O15
Space group C2 (No. 5), 176 atoms in the conventional cell
Cell: a = 14.045 Å, b = 13.992 Å, c = 12.185 Å, β = 90.26 °
Nd ×2 at 0.5000 0.0019 0.5000
Nd ×2 at 0.5000 0.4929 0.0000
Nd ×2 at 0.5000 0.7347 0.5000
Nd ×2 at 0.5000 0.2639 0.5000
Nd ×2 at 0.5000 0.2255 0.0000
Nd ×2 at 0.5000 0.7630 0.0000
Nd ×4 at 0.7632 0.9840 0.5064
Nd ×4 at 0.2687 0.0075 0.0059
Nd ×4 at 0.6254 0.1433 0.7395
Nd ×4 at 0.3791 0.3534 0.7625
Nd ×4 at 0.1402 0.1347 0.7721
W ×4 at 0.5996 0.9000 0.7320
W ×4 at 0.3986 0.0846 0.7337
W ×4 at 0.1035 0.9029 0.7686
W ×4 at 0.8991 0.0948 0.7682
W ×4 at 0.2549 0.2476 0.5485
W ×4 at 0.2539 0.7560 0.9542
O ×4 at 0.4821 0.9920 0.7719
O ×4 at 0.4984 0.4876 0.7403
O ×4 at 0.3181 0.8321 0.5239
O ×4 at 0.6834 0.1828 0.5548
O ×4 at 0.8144 0.8168 0.9442
O ×4 at 0.1742 0.1722 0.9669
O ×4 at 0.3482 0.8467 0.9443
O ×4 at 0.6510 0.1583 0.9392
O ×4 at 0.3585 0.3436 0.5608
O ×4 at 0.6526 0.6621 0.5725
O ×4 at 0.2920 0.8379 0.3094
O ×4 at 0.6904 0.1986 0.3131
O ×4 at 0.3103 0.3103 0.1803
O ×4 at 0.1940 0.1762 0.1869
O ×4 at 0.5192 0.8621 0.6188
O ×4 at 0.4910 0.1371 0.6195
O ×4 at 0.5112 0.3566 0.8853
O ×4 at 0.4931 0.6319 0.8808
O ×4 at 0.6322 0.0054 0.6245
O ×4 at 0.3563 0.0207 0.6103
O ×4 at 0.1387 0.9920 0.8845
O ×4 at 0.8618 0.9974 0.8805
O ×4 at 0.4326 0.8074 0.1696
O ×4 at 0.5355 0.1788 0.1799
O ×4 at 0.4538 0.3143 0.3235
O ×4 at 0.5296 0.6630 0.3294
O ×4 at 0.6983 0.0663 0.1703
O ×4 at 0.3455 0.9867 0.1691
O ×4 at 0.1713 0.0237 0.3278
O ×4 at 0.8281 0.9743 0.3274
Volume 299.3 Å³ per formula unit, formation energy -1545 kcal/mol

## Relaxed crystal structure (±3 kJ/mol per atom)

Nd4W3O15
Space group P2_1 (No. 4), 176 atoms in the conventional cell
Cell: a = 9.881 Å, b = 24.349 Å, c = 9.953 Å, β = 90.10 °
Nd: neighbours 8 to 11 O at 2.23–3.33 Å
W: neighbours 6 O at 1.74–2.35 Å
O: neighbours 1 to 2 W at 1.74–2.35 Å, 1 to 3 Nd at 2.23–3.33 Å
Volume 299.3 Å³ per formula unit, formation energy -6450 kJ/mol